# Relaxed crystal structures (calculated, ±0.05 eV/atom)

Sr5Ca3Si4
Space group Pm (No. 6), 12 atoms in the conventional cell
Cell: a = 8.064 Å, b = 4.951 Å, c = 9.194 Å, β = 90.61 °
Sr ×1; neighbours 5 Si at 3.21–3.54 Å, 5 Ca at 3.65–3.81 Å, 5 Sr at 3.80–4.28 Å
Sr ×1; neighbours 5 Si at 3.27–3.60 Å, 5 Ca at 3.59–3.76 Å, 5 Sr at 3.83–4.28 Å
Sr ×1; neighbours 5 Si at 3.22–3.64 Å, 6 Sr at 3.68–4.35 Å, 4 Ca at 3.76–3.83 Å
Sr ×1; neighbours 5 Si at 3.34–3.69 Å, 4 Ca at 3.62–3.79 Å, 6 Sr at 3.75–4.35 Å
Sr ×1; neighbours 4 Si at 3.11–3.20 Å, 6 Sr at 3.68–3.83 Å, 2 Ca at 3.74 Å
Ca ×1; neighbours 4 Si at 3.04–3.10 Å, 6 Sr at 3.62–3.81 Å, 2 Ca at 3.67 Å
Ca ×1; neighbours 4 Si at 3.07–3.13 Å, 8 Sr at 3.65–3.83 Å
Ca ×1; neighbours 4 Si at 3.00–3.08 Å, 6 Sr at 3.59–3.79 Å, 2 Ca at 3.67 Å
Si ×1; neighbours 3 Ca at 3.00–3.06 Å, 6 Sr at 3.12–3.69 Å
Si ×1; neighbours 3 Ca at 3.08–3.10 Å, 6 Sr at 3.20–3.64 Å
Si ×1; neighbours 4 Ca at 3.04–3.08 Å, 5 Sr at 3.22–3.60 Å
Si ×1; neighbours 2 Ca at 3.05–3.13 Å, 7 Sr at 3.11–3.54 Å
Volume 367.1 Å³ per formula unit, formation energy -0.472 eV/atom

CePdSn
Space group P-62m (No. 189), 9 atoms in the conventional cell
Cell: a = 7.539 Å, c = 4.132 Å
Ce ×3; neighbours 5 Pd at 3.07–3.12 Å, 6 Sn at 3.27–3.42 Å, 6 Ce at 3.93–4.13 Å
Sn ×3; neighbours 4 Pd at 2.79–2.88 Å, 2 Sn at 3.26 Å, 6 Ce at 3.27–3.42 Å
Pd ×2; neighbours 3 Sn at 2.88 Å, 6 Ce at 3.07 Å
Pd ×1; neighbours 6 Sn at 2.79 Å, 3 Ce at 3.12 Å
Volume 67.8 Å³ per formula unit, formation energy -1.036 eV/atom
Same arrangement of atoms: YbIrSn, LaNiZn, UIrSn, UPdIn

CuGaO2
Space group R-3m (No. 166), 12 atoms in the conventional cell
Cell: a = 2.964 Å, c = 17.098 Å
Ga ×3; neighbours 6 O at 1.98 Å
Cu ×3; neighbours 2 O at 1.85 Å
O ×6; neighbours 1 Cu at 1.85 Å, 3 Ga at 1.98 Å
Volume 43.3 Å³ per formula unit, formation energy -1.681 eV/atom
Same arrangement of atoms: CuAlO2, CuCrO2

C2HN3
Space group P-1 (No. 2), 72 atoms in the conventional cell
Cell: a = 4.538 Å, b = 11.884 Å, c = 12.810 Å, α = 71.90 °, β = 82.88 °, γ = 89.44 °
H ×2; neighbours 1 N at 1.02 Å
H ×2; neighbours 1 N at 1.02 Å
H ×2; neighbours 1 N at 1.02 Å
H ×2; neighbours 1 N at 1.02 Å
H ×2; neighbours 1 N at 1.02 Å
H ×2; neighbours 1 N at 1.02 Å
C ×2; neighbours 3 N at 1.33–1.38 Å
C ×2; neighbours 3 N at 1.32–1.40 Å
C ×2; neighbours 3 N at 1.32–1.38 Å
C ×2; neighbours 3 N at 1.31–1.39 Å
C ×2; neighbours 3 N at 1.32–1.37 Å
C ×2; neighbours 3 N at 1.33–1.37 Å
C ×2; neighbours 3 N at 1.32–1.40 Å
C ×2; neighbours 3 N at 1.32–1.38 Å
C ×2; neighbours 3 N at 1.30–1.39 Å
C ×2; neighbours 3 N at 1.31–1.36 Å
C ×2; neighbours 3 N at 1.32–1.38 Å
C ×2; neighbours 3 N at 1.32–1.36 Å
N ×2; neighbours 2 C at 1.32 Å
N ×2; neighbours 2 C at 1.33 Å
N ×2; neighbours 3 C at 1.38–1.40 Å
N ×2; neighbours 2 C at 1.33–1.35 Å
N ×2; neighbours 2 C at 1.31–1.36 Å
N ×2; neighbours 2 C at 1.32 Å
N ×2; neighbours 1 H at 1.02 Å, 2 C at 1.37 Å
N ×2; neighbours 2 C at 1.32 Å
N ×2; neighbours 2 C at 1.33 Å
N ×2; neighbours 2 C at 1.32–1.36 Å
N ×2; neighbours 3 C at 1.38–1.40 Å
N ×2; neighbours 2 C at 1.33 Å
N ×2; neighbours 1 H at 1.02 Å, 2 C at 1.38 Å
N ×2; neighbours 2 C at 1.32–1.34 Å
N ×2; neighbours 2 C at 1.30–1.36 Å
N ×2; neighbours 2 H at 1.02 Å, 1 C at 1.31 Å
N ×2; neighbours 2 C at 1.32–1.36 Å
N ×2; neighbours 2 H at 1.02 Å, 1 C at 1.32 Å
Volume 54.3 Å³ per formula unit, formation energy 0.090 eV/atom

Pr6OsI10
Space group P-1 (No. 2), 17 atoms in the conventional cell
Cell: a = 7.800 Å, b = 9.703 Å, c = 9.771 Å, α = 108.07 °, β = 105.92 °, γ = 97.13 °
Pr ×2; neighbours 5 I at 3.12–3.32 Å
Pr ×2; neighbours 5 I at 3.09–3.32 Å
Pr ×2; neighbours 5 I at 3.18–3.34 Å
Os ×1
I ×2; neighbours 2 Pr at 3.09–3.12 Å
I ×2; neighbours 3 Pr at 3.14–3.34 Å
I ×2; neighbours 3 Pr at 3.19–3.32 Å
I ×2; neighbours 4 Pr at 3.24–3.28 Å
I ×2; neighbours 3 Pr at 3.18–3.32 Å
Volume 658.1 Å³ per formula unit, formation energy -1.387 eV/atom

Cu2PbTe2Cl2O6
Space group P2_1 (No. 4), 26 atoms in the conventional cell
Cell: a = 7.218 Å, b = 7.215 Å, c = 8.254 Å, β = 96.41 °
Cu ×2; neighbours 4 O at 1.92–1.97 Å, 1 Cl at 2.91 Å
Cu ×2; neighbours 3 O at 1.91–1.98 Å, 3 Cl at 2.31–2.89 Å
Te ×2; neighbours 3 O at 1.87 Å
Te ×2; neighbours 4 O at 1.90–2.35 Å
Pb ×2; neighbours 6 O at 2.42–2.80 Å, 2 Cl at 2.93–3.00 Å
Cl ×2; neighbours 3 Cu at 2.31–2.91 Å
Cl ×2; neighbours 1 Cu at 2.82 Å, 2 Pb at 2.93–3.00 Å
O ×2; neighbours 1 Te at 1.90 Å, 2 Cu at 1.92 Å
O ×2; neighbours 1 Te at 1.88 Å, 1 Cu at 1.95 Å, 2 Pb at 2.70–2.78 Å
O ×2; neighbours 2 Te at 1.87–2.35 Å, 1 Cu at 1.98 Å
O ×2; neighbours 1 Te at 1.90 Å, 1 Cu at 1.97 Å, 2 Pb at 2.63–2.80 Å
O ×2; neighbours 1 Te at 1.87 Å, 1 Cu at 1.91 Å, 1 Pb at 2.80 Å
O ×2; neighbours 1 Te at 1.91 Å, 1 Cu at 1.95 Å, 1 Pb at 2.42 Å
Volume 213.6 Å³ per formula unit, formation energy -1.090 eV/atom